## Crystal structures (calculated, from a machine-learned potential, ±5 kJ/mol per atom)

### Ca5WN4O2
Space group P2_1/m (No. 11), 24 atoms in the conventional cell
Cell: a = 6.086 Å, b = 6.714 Å, c = 8.426 Å, β = 91.04 °
Ca ×4 at 0.2301 0.4902 0.8338; neighbours 2 O at 2.34–2.42 Å, 5 N at 2.45–2.93 Å
Ca ×2 at 0.0036 0.7500 0.5161; neighbours 2 O at 2.22–2.45 Å, 4 N at 2.52–2.59 Å
Ca ×2 at 0.5000 0.5000 0.5000; neighbours 4 O at 2.32–2.41 Å, 2 N at 2.58 Å
Ca ×2 at 0.6919 0.7500 0.8291; neighbours 4 N at 2.35–2.45 Å, 1 O at 2.46 Å
W ×2 at 0.2182 0.7500 0.1762; neighbours 4 N at 1.85–1.90 Å
N ×4 at 0.1654 0.9745 0.3085; neighbours 1 W at 1.90 Å, 5 Ca at 2.36–2.67 Å
N ×2 at 0.4720 0.7500 0.0551; neighbours 1 W at 1.87 Å, 5 Ca at 2.35–2.93 Å
N ×2 at 0.0033 0.2500 0.9773; neighbours 1 W at 1.85 Å, 5 Ca at 2.45–2.77 Å
O ×2 at 0.3478 0.7500 0.6713; neighbours 6 Ca at 2.34–2.46 Å
O ×2 at 0.3065 0.2500 0.6274; neighbours 5 Ca at 2.22–2.42 Å
Volume 172.1 Å³ per formula unit, formation energy -2091 kJ/mol

---

### Ca11Os2N10
Space group P2 (No. 3), 46 atoms in the conventional cell
Cell: a = 14.787 Å, b = 3.541 Å, c = 15.243 Å, β = 92.20 °
Ca ×1 at 0.0000 0.3540 0.0000; neighbours 6 N at 2.33–2.93 Å
Ca ×1 at 0.5000 0.8342 0.5000; neighbours 6 N at 2.30–2.73 Å
Ca ×2 at 0.4873 0.5188 0.2801; neighbours 6 N at 2.42–3.05 Å
Ca ×2 at 0.9927 0.0328 0.7805; neighbours 4 N at 2.37–2.57 Å
Ca ×2 at 0.2686 0.5333 0.5073; neighbours 4 N at 2.35–2.58 Å
Ca ×2 at 0.7734 0.0268 0.9971; neighbours 4 N at 2.39–2.59 Å
Ca ×2 at 0.2062 0.5097 0.2099; neighbours 6 N at 2.35–2.86 Å
Ca ×2 at 0.3139 0.0170 0.6960; neighbours 7 N at 2.33–2.88 Å
Ca ×2 at 0.8940 0.5316 0.3659; neighbours 4 N at 2.37–2.71 Å
Ca ×2 at 0.5906 0.0221 0.8956; neighbours 4 N at 2.34–2.51 Å
Ca ×2 at 0.3751 0.5230 0.8832; neighbours 4 N at 2.38–2.69 Å
Ca ×2 at 0.8878 0.0320 0.5943; neighbours 3 N at 2.35–2.46 Å
Os ×2 at 0.8475 0.5688 0.1529; neighbours 1 N at 1.74 Å
Os ×2 at 0.6640 0.0476 0.6426; neighbours 1 N at 1.75 Å
N ×2 at 0.6161 0.5433 0.3826; neighbours 1 N at 1.27 Å, 5 Ca at 2.33–2.73 Å
N ×2 at 0.8676 0.0345 0.8731; neighbours 1 N at 1.28 Å, 5 Ca at 2.35–2.93 Å
N ×2 at 0.9468 0.5319 0.6803; neighbours 6 Ca at 2.35–2.86 Å
N ×2 at 0.5522 0.0228 0.1917; neighbours 6 Ca at 2.38–2.57 Å
N ×2 at 0.6667 0.5237 0.9666; neighbours 5 Ca at 2.34–2.41 Å
N ×2 at 0.1753 0.0323 0.5577; neighbours 6 Ca at 2.37–2.88 Å
N ×2 at 0.7671 0.5193 0.2327; neighbours 1 Os at 1.74 Å, 4 Ca at 2.41–2.71 Å
N ×2 at 0.6757 0.0051 0.7566; neighbours 1 Os at 1.75 Å, 5 Ca at 2.51–3.05 Å
N ×2 at 0.5798 0.2844 0.4269; neighbours 1 N at 1.27 Å, 5 Ca at 2.30–2.71 Å
N ×2 at 0.9152 0.7956 0.9182; neighbours 1 N at 1.28 Å, 5 Ca at 2.33–2.79 Å
Volume 398.7 Å³ per formula unit, formation energy -776 kJ/mol

---

### Ca3Os2N4
Space group Pnna (No. 52), 36 atoms in the conventional cell
Cell: a = 6.064 Å, b = 9.976 Å, c = 8.540 Å
Ca ×8 at 0.6242 0.6532 0.9199; neighbours 5 N at 2.35–2.75 Å
Ca ×4 at 0.7500 0.0000 0.9046; neighbours 6 N at 2.41–2.78 Å
Os ×4 at 0.7500 0.0000 0.2480; neighbours 4 N at 2.01–2.04 Å, 2 Os at 2.52 Å
Os ×4 at 0.6922 0.7500 0.2500; neighbours 4 N at 2.03–2.08 Å, 2 Os at 2.52 Å
N ×8 at 0.9387 0.8577 0.1501; neighbours 2 Os at 2.01–2.03 Å, 4 Ca at 2.41–2.78 Å
N ×8 at 0.4715 0.8998 0.3141; neighbours 2 Os at 2.04–2.08 Å, 4 Ca at 2.35–2.75 Å
Volume 129.2 Å³ per formula unit, formation energy -253 kJ/mol

---

### Ca7OsN6
Space group P2_1 (No. 4), 56 atoms in the conventional cell
Cell: a = 6.371 Å, b = 10.865 Å, c = 13.197 Å, β = 90.02 °
Ca ×2 at 0.9894 0.4662 0.4759; neighbours 5 N at 2.40–2.61 Å
Ca ×2 at 0.0378 0.0386 0.9815; neighbours 4 N at 2.27–2.55 Å
Ca ×2 at 0.5381 0.5382 0.5189; neighbours 4 N at 2.27–2.55 Å
Ca ×2 at 0.4892 0.9658 0.0236; neighbours 5 N at 2.40–2.61 Å
Ca ×2 at 0.0977 0.2749 0.1354; neighbours 4 N at 2.36–2.82 Å
Ca ×2 at 0.8934 0.2325 0.6347; neighbours 5 N at 2.36–2.70 Å
Ca ×2 at 0.3910 0.7314 0.8652; neighbours 5 N at 2.36–2.71 Å
Ca ×2 at 0.5942 0.7735 0.3645; neighbours 5 N at 2.35–3.21 Å
Ca ×2 at 0.8544 0.2138 0.3917; neighbours 5 N at 2.27–2.91 Å
Ca ×2 at 0.1485 0.2939 0.8908; neighbours 5 N at 2.38–2.60 Å
Ca ×2 at 0.6473 0.7941 0.6091; neighbours 5 N at 2.38–2.61 Å
Ca ×2 at 0.3532 0.7140 0.1082; neighbours 5 N at 2.27–2.92 Å
Ca ×2 at 0.7367 0.5008 0.2540; neighbours 4 N at 2.33–3.12 Å
Ca ×2 at 0.7638 0.5014 0.7547; neighbours 4 N at 2.33–3.11 Å
Os ×2 at 0.2233 0.5028 0.2433; neighbours 4 N at 1.81–2.15 Å
Os ×2 at 0.2769 0.5021 0.7430; neighbours 4 N at 1.80–2.15 Å
N ×2 at 0.0078 0.3712 0.3056; neighbours 1 Os at 2.15 Å, 5 Ca at 2.27–2.61 Å
N ×2 at 0.9837 0.1277 0.8047; neighbours 1 Os at 2.00 Å, 5 Ca at 2.38–2.61 Å
N ×2 at 0.4835 0.6274 0.6955; neighbours 1 Os at 2.00 Å, 5 Ca at 2.38–2.61 Å
N ×2 at 0.5069 0.8710 0.1944; neighbours 1 Os at 2.15 Å, 5 Ca at 2.27–2.60 Å
N ×2 at 0.8417 0.3327 0.0156; neighbours 6 Ca at 2.36–2.61 Å
N ×2 at 0.1605 0.1691 0.5225; neighbours 6 Ca at 2.36–2.65 Å
N ×2 at 0.6595 0.6688 0.9775; neighbours 6 Ca at 2.36–2.65 Å
N ×2 at 0.3405 0.8326 0.4847; neighbours 6 Ca at 2.35–2.61 Å
N ×2 at 0.8253 0.0237 0.1194; neighbours 1 Os at 1.94 Å, 5 Ca at 2.27–3.11 Å
N ×2 at 0.0823 0.4543 0.6518; neighbours 1 Os at 1.80 Å, 5 Ca at 2.40–2.91 Å
N ×2 at 0.5833 0.9531 0.8479; neighbours 1 Os at 1.81 Å, 5 Ca at 2.40–2.92 Å
N ×2 at 0.3258 0.5244 0.3807; neighbours 1 Os at 1.94 Å, 6 Ca at 2.27–3.21 Å
Volume 228.4 Å³ per formula unit, formation energy -830 kJ/mol

---

### Ca5Os2N4
Space group P4/ncc (No. 130), 44 atoms in the conventional cell, origin choice 2
Cell: a = 8.223 Å, c = 12.235 Å
Ca ×4 at 0.2500 0.2500 0.3332; neighbours 4 N at 2.80 Å
Ca ×16 at 0.6340 0.0680 0.4030; neighbours 4 N at 2.46–2.60 Å
Os ×8 at 0.5957 0.4043 0.2500; neighbours 2 N at 1.86 Å
N ×16 at 0.1421 0.5591 0.3964; neighbours 1 Os at 1.86 Å, 5 Ca at 2.46–2.80 Å
Volume 206.8 Å³ per formula unit, formation energy -500 kJ/mol

---

### Ca5Os2N6
Space group C2/c (No. 15), 52 atoms in the conventional cell
Cell: a = 10.028 Å, b = 6.695 Å, c = 11.942 Å, β = 105.59 °
Ca ×4 at 0.5000 0.9041 0.2500; neighbours 6 N at 2.45–2.83 Å
Ca ×8 at 0.5576 0.2478 0.5016; neighbours 6 N at 2.45–2.59 Å
Ca ×8 at 0.1647 0.8834 0.2335; neighbours 6 N at 2.48–2.79 Å
Os ×8 at 0.7604 0.0815 0.0308; neighbours 3 N at 1.87–1.92 Å, 1 Os at 2.36 Å
N ×8 at 0.6360 0.0432 0.1265; neighbours 1 Os at 1.92 Å, 5 Ca at 2.45–2.59 Å
N ×8 at 0.2864 0.0722 0.1050; neighbours 1 Os at 1.87 Å, 5 Ca at 2.54–2.79 Å
N ×8 at 0.9447 0.0441 0.1223; neighbours 1 Os at 1.89 Å, 5 Ca at 2.47–2.83 Å
Volume 193.0 Å³ per formula unit, formation energy -681 kJ/mol

* * *

## Crystal structures (±0.05 eV/atom)

### Ca2OsN3
Space group C2/c (No. 15), 48 atoms in the conventional cell
Cell: a = 5.218 Å, b = 10.774 Å, c = 11.842 Å, β = 96.04 °
Ca ×8 at 0.7851 0.2037 0.6404; neighbours 7 N at 2.41–2.88 Å
Ca ×8 at 0.7661 0.8899 0.5771; neighbours 7 N at 2.40–2.66 Å
Os ×8 at 0.7075 0.0075 0.8316; neighbours 4 N at 1.87–2.03 Å
N ×8 at 0.7449 0.9076 0.9617; neighbours 1 Os at 1.87 Å, 5 Ca at 2.42–2.66 Å
N ×8 at 0.6924 0.1742 0.8741; neighbours 1 Os at 1.87 Å, 5 Ca at 2.40–2.88 Å
N ×4 at 0.5000 0.8685 0.7500; neighbours 2 Os at 2.03 Å, 4 Ca at 2.41–2.60 Å
N ×4 at 0.0000 0.9918 0.2500; neighbours 2 Os at 1.89 Å, 4 Ca at 2.60–2.66 Å
Volume 82.8 Å³ per formula unit, formation energy -0.429 eV/atom

### Ca2PN3
Space group Cmce (No. 64), 48 atoms in the conventional cell
Cell: a = 5.172 Å, b = 10.285 Å, c = 11.233 Å
Ca ×8 at 0.5000 0.1375 0.5742; neighbours 7 N at 2.44–2.61 Å
Ca ×8 at 0.5000 0.0526 0.1425; neighbours 7 N at 2.42–3.00 Å
P ×8 at 0.0000 0.2444 0.1650; neighbours 4 N at 1.62–1.67 Å
N ×8 at 0.2500 0.2887 0.2500; neighbours 2 P at 1.67 Å, 4 Ca at 2.48–3.00 Å
N ×8 at 0.5000 0.0885 0.3598; neighbours 1 P at 1.63 Å, 5 Ca at 2.44–2.61 Å
N ×8 at 0.0000 0.3396 0.0502; neighbours 1 P at 1.62 Å, 5 Ca at 2.42–2.61 Å
Volume 74.7 Å³ per formula unit, formation energy -1.236 eV/atom

### Ca4PbN4
Space group Pnma (No. 62), 36 atoms in the conventional cell
Cell: a = 11.699 Å, b = 3.521 Å, c = 15.472 Å
Ca ×4 at 0.0813 0.2500 0.2011; neighbours 6 N at 2.34–2.74 Å
Ca ×4 at 0.8514 0.2500 0.0524; neighbours 6 N at 2.31–2.79 Å
Ca ×4 at 0.4176 0.2500 0.8767; neighbours 4 N at 2.48–2.53 Å
Ca ×4 at 0.1701 0.2500 0.7579; neighbours 5 N at 2.32–2.52 Å
Pb ×4 at 0.3336 0.2500 0.0758; neighbours 1 N at 2.17 Å
N ×4 at 0.7120 0.2500 0.1785; neighbours 6 Ca at 2.41–2.54 Å
N ×4 at 0.0389 0.2500 0.8701; neighbours 1 N at 1.27 Å, 5 Ca at 2.32–2.51 Å
N ×4 at 0.9655 0.2500 0.9304; neighbours 1 N at 1.27 Å, 5 Ca at 2.31–2.79 Å
N ×4 at 0.9503 0.2500 0.3153; neighbours 1 Pb at 2.17 Å, 5 Ca at 2.34–2.53 Å
Volume 159.3 Å³ per formula unit, formation energy -0.504 eV/atom